## Relaxed crystal structure (computed, machine-learned potential, ±0.03 eV per atom)

MoWTeSe2S
Space group P3m1 (No. 156), 12 atoms in the conventional cell
Cell: a = 3.296 Å, c = 34.660 Å
Te ×1 at 0.6667 0.3333 0.0387; neighbours 3 Mo at 2.68 Å, 6 Te at 3.30 Å
Te ×1 at 0.6667 0.3333 0.1476; neighbours 3 Mo at 2.68 Å, 6 Te at 3.30 Å
Mo ×1 at 0.3333 0.6667 0.0931; neighbours 6 Te at 2.68 Å, 6 Mo at 3.30 Å
Mo ×1 at 0.6667 0.3333 0.2896; neighbours 6 Se at 2.52 Å
W ×1 at 0.3333 0.6667 0.4698; neighbours 6 S at 2.44 Å
W ×1 at 0.6667 0.3333 0.6504; neighbours 6 Se at 2.53 Å
Se ×1 at 0.3333 0.6667 0.3375; neighbours 3 Mo at 2.52 Å
Se ×1 at 0.3333 0.6667 0.6984; neighbours 3 W at 2.53 Å
Se ×1 at 0.3333 0.6667 0.2418; neighbours 3 Mo at 2.52 Å
Se ×1 at 0.3333 0.6667 0.6024; neighbours 3 W at 2.53 Å
S ×1 at 0.6667 0.3333 0.4258; neighbours 3 W at 2.44 Å
S ×1 at 0.6667 0.3333 0.5137; neighbours 3 W at 2.44 Å
Volume 163.0 Å³ per formula unit, formation energy -3.56 eV per formula unit

## Relaxed crystal structures (±5 kJ/mol per atom)

K2O
Space group Fm-3m (No. 225), 12 atoms in the conventional cell
Cell: a = 6.348 Å
K ×8 at 0.2500 0.2500 0.7500; neighbours 4 O at 2.75 Å
O ×4 at 0.0000 0.0000 0.5000; neighbours 8 K at 2.75 Å
Volume 63.9 Å³ per formula unit, formation energy -350 kJ/mol

---

K3InP2
Space group Ibam (No. 72), 24 atoms in the conventional cell
Cell: a = 7.592 Å, b = 14.382 Å, c = 6.727 Å
K ×8 at 0.2982 0.3163 0.0000; neighbours 4 P at 3.22–3.58 Å, 2 In at 3.49 Å, 8 K at 3.86–4.55 Å
K ×4 at 0.0000 0.5000 0.2500; neighbours 4 P at 3.21 Å, 6 K at 3.36–3.86 Å, 2 In at 3.80 Å
In ×4 at 0.5000 0.5000 0.7500; neighbours 4 P at 2.63 Å, 2 In at 3.36 Å, 6 K at 3.49–3.80 Å
P ×8 at 0.3094 0.4019 0.5000; neighbours 2 In at 2.63 Å, 6 K at 3.21–3.58 Å
Volume 183.6 Å³ per formula unit, formation energy -272 kJ/mol